Li3Bi3P4O16 polymorphs (computed, from a machine-learned potential, ±4 kcal/mol)

1) C2/c, 305.4 Å³ per formula unit, energy above the lowest 0.0 kcal/mol
   Li: 6 O at 1.96–2.37 Å
   Bi: 8 O at 2.17–2.89 Å
   P: 4 O at 1.52–1.57 Å
   O: 1 P at 1.52–1.57 Å, 1 to 2 Bi at 2.17–2.89 Å, 0 to 2 Li at 1.96–2.37 Å
2) P2_1/c, 349.7 Å³ per formula unit, energy above the lowest 17.3 kcal/mol
   Li: 3 to 4 O at 1.86–2.06 Å
   Bi: 6 to 7 O at 2.23–2.86 Å
   P: 4 O at 1.48–1.61 Å
   O: 1 P at 1.48–1.61 Å, 0 to 2 Bi at 2.23–2.86 Å, 0 to 2 Li at 1.86–2.06 Å

---

Li3BiB2O6 polymorphs (±8 kJ/mol)

1) P-1, 132.8 Å³ per formula unit, relative energy 28.3 kJ/mol; a = 4.879 Å, b = 7.265 Å, c = 8.186 Å, α = 66.9 °, β = 84.9 °, γ = 85.3 °
   Li: 4 O at 1.90–2.07 Å
   Bi: 4 O at 2.09–2.52 Å
   B: 3 O at 1.33–1.43 Å
   O: 1 B at 1.33–1.43 Å, 1 to 3 Li at 1.90–2.07 Å, 0 to 1 Bi at 2.09–2.52 Å
2) P2_1/c, 129.5 Å³ per formula unit, relative energy 47.7 kJ/mol; a = 6.152 Å, b = 8.440 Å, c = 11.505 Å, β = 119.9 °
   Li: 3 to 4 O at 1.85–2.17 Å
   Bi: 6 O at 2.13–2.66 Å
   B: 3 O at 1.35–1.40 Å
   O: 1 B at 1.35–1.40 Å, 1 to 3 Li at 1.85–2.17 Å, 0 to 2 Bi at 2.13–2.66 Å
3) P2_1/c, 127.1 Å³ per formula unit, relative energy 0.0 kJ/mol; a = 8.921 Å, b = 6.342 Å, c = 10.133 Å, β = 117.6 °
   Li: 4 O at 1.85–2.07 Å
   Bi: 8 O at 2.29–2.72 Å
   B: 3 O at 1.37–1.39 Å
   O: 1 B at 1.37–1.39 Å, 1 to 3 Li at 1.85–2.07 Å, 1 to 2 Bi at 2.29–2.72 Å
4) P-1, 141.1 Å³ per formula unit, relative energy 84.2 kJ/mol; a = 4.579 Å, b = 7.585 Å, c = 8.628 Å, α = 108.7 °, β = 92.7 °, γ = 94.4 °
   Li: 4 O at 1.83–2.05 Å
   Bi: 5 O at 2.14–2.70 Å
   B: 3 O at 1.34–1.41 Å
   O: 1 B at 1.34–1.41 Å, 1 to 4 Li at 1.83–2.05 Å, 0 to 2 Bi at 2.14–2.70 Å

---

Li3BiF6 polymorphs (±1.5 kcal/mol)

1) P1, 125.7 Å³ per formula unit, energy above the lowest 5.9 kcal/mol; a = 5.173 Å, b = 5.190 Å, c = 5.301 Å, α = 108.5 °, β = 95.3 °, γ = 107.8 °
   Li: 4 to 5 F at 1.80–2.07 Å
   Bi: 6 F at 2.10–2.39 Å
   F: 2 to 3 Li at 1.80–2.07 Å, 1 Bi at 2.10–2.39 Å
2) P1, 112.7 Å³ per formula unit, energy above the lowest 0.0 kcal/mol; a = 5.112 Å, b = 5.259 Å, c = 5.358 Å, α = 62.9 °, β = 64.6 °, γ = 89.5 °
   Li: 5 F at 1.87–2.07 Å
   Bi: 6 F at 2.15–2.38 Å
   F: 2 to 3 Li at 1.87–2.07 Å, 1 Bi at 2.15–2.38 Å